## Crystal structures (computed, ±0.05 eV/atom)

ZrZn3
Space group P6_3/mmc (No. 194), 8 atoms in the conventional cell
Cell: a = 5.853 Å, c = 4.367 Å
Zr ×2 at 0.3333 0.6667 0.7500; neighbours 12 Zn at 2.81–2.93 Å, 8 Zr at 4.02–4.37 Å
Zn ×6 at 0.1583 0.3166 0.2500; neighbours 6 Zn at 2.71–2.78 Å, 4 Zr at 2.81–2.93 Å
Volume 64.8 Å³ per formula unit, formation energy -0.288 eV/atom
Same arrangement of atoms: PmGa3, TbAl3

---

ZrZn
Space group Pm-3m (No. 221), 2 atoms in the conventional cell
Cell: a = 3.318 Å
Zr ×1 at 0.0000 0.0000 0.0000; neighbours 8 Zn at 2.87 Å, 6 Zr at 3.32 Å
Zn ×1 at 0.5000 0.5000 0.5000; neighbours 8 Zr at 2.87 Å
Volume 36.5 Å³ per formula unit, formation energy -0.303 eV/atom
Same arrangement of atoms: HoTl, NdTl, PuBi, TmTe

---

ZrZn22
Space group Fd-3m (No. 227), 184 atoms in the conventional cell, origin choice 2
Cell: a = 14.040 Å
Zr ×8 at 0.8750 0.8750 0.8750; neighbours 16 Zn at 3.00–3.04 Å
Zn ×16 at 0.0000 0.0000 0.5000; neighbours 12 Zn at 2.49–2.82 Å
Zn ×16 at 0.0000 0.0000 0.0000; neighbours 12 Zn at 2.95 Å, 2 Zr at 3.04 Å
Zn ×48 at 0.3750 0.0141 0.8750; neighbours 12 Zn at 2.49–2.82 Å
Zn ×96 at 0.6809 0.9383 0.9383; neighbours 11 Zn at 2.51–2.95 Å, 1 Zr at 3.00 Å
Volume 345.9 Å³ per formula unit, formation energy -0.063 eV/atom


## Crystal structure

### Zr5Zn39
Space group C2/m (No. 12), 88 atoms in the conventional cell
Cell: a = 17.772 Å, b = 8.538 Å, c = 12.468 Å, β = 134.40 °
Zr ×4 at 0.9274 0.5000 0.2090; neighbours 17 Zn at 2.89–3.32 Å
Zr ×2 at 0.0000 0.0000 0.0000; neighbours 20 Zn at 3.12–3.44 Å
Zr ×4 at 0.2287 0.0000 0.6525; neighbours 16 Zn at 2.90–3.05 Å
Zn ×4 at 0.7156 0.5000 0.0926; neighbours 8 Zn at 2.59–2.95 Å, 2 Zr at 2.94–3.13 Å
Zn ×8 at 0.0750 0.2375 0.4430; neighbours 9 Zn at 2.60–2.97 Å, 2 Zr at 2.90–3.12 Å
Zn ×8 at 0.7161 0.6546 0.2716; neighbours 10 Zn at 2.56–2.97 Å, 2 Zr at 3.04–3.12 Å
Zn ×4 at 0.7804 0.0000 0.1230; neighbours 9 Zn at 2.46–2.87 Å, 2 Zr at 2.91–3.06 Å
Zn ×8 at 0.6235 0.8421 0.0494; neighbours 7 Zn at 2.56–2.83 Å, 3 Zr at 2.98–3.44 Å
Zn ×2 at 0.0000 0.0000 0.5000; neighbours 8 Zn at 2.74–2.78 Å, 2 Zr at 3.05 Å
Zn ×8 at 0.0723 0.3392 0.1996; neighbours 7 Zn at 2.56–2.83 Å, 3 Zr at 2.94–3.43 Å
Zn ×4 at 0.2500 0.2500 0.0000; neighbours 10 Zn at 2.46–2.83 Å, 2 Zr at 3.13 Å
Zn ×8 at 0.8719 0.7665 0.2963; neighbours 8 Zn at 2.52–2.78 Å, 2 Zr at 2.97–3.03 Å
Zn ×4 at 0.9037 0.5000 0.4194; neighbours 9 Zn at 2.47–2.95 Å, 2 Zr at 2.93–3.32 Å
Zn ×4 at 0.8453 0.5000 0.5593; neighbours 10 Zn at 2.49–2.89 Å, 2 Zr at 2.89–3.00 Å
Zn ×4 at 0.2500 0.2500 0.5000; neighbours 10 Zn at 2.49–2.83 Å, 2 Zr at 3.05 Å
Zn ×8 at 0.9425 0.8469 0.1627; neighbours 9 Zn at 2.56–2.87 Å, 2 Zr at 3.06–3.13 Å
Zn ×4 at 0.1212 0.0000 0.3403; neighbours 9 Zn at 2.62–2.85 Å, 2 Zr at 2.90–3.14 Å
Volume 675.8 Å³ per formula unit, formation energy −0.171 eV/atom